Lowest-energy products of mixtures of solids, 0 K (computed)

IrCl3 + Rh -> Ir + RhCl3   −52 ± 10 kJ/mol
TiCl4 + OsCl4: no products of lower energy found
GaI3 + Y -> Ga + YI3   −407 ± 10 kJ/mol
NbCl5 + Ir: no products of lower energy found
YbCl3 + SiCl4: no products of lower energy found
TcO2 + CO2: no products of lower energy found
PdTe2 + WTe2: no products of lower energy found
CrBr3 + Sm -> Cr + SmBr3   −441 ± 10 kJ/mol
K2Te + Ho: no products of lower energy found
AlI3 + Co: no products of lower energy found

4 IrCl3 + 6 CsCl = Ir + 3 Cs2IrCl6   -1.38 ± 0.6 eV
Mg3N2 + 2 Be3N2 = 3 MgBe2N2   -1.50 ± 0.5 eV

IrCl3 + BeCl2: no products of lower energy found
CrF3 + Hg: no products of lower energy found
CrBr3 + OsBr4: no products of lower energy found

IrCl3 + LaCl3: no products of lower energy found
NbF5 + CeF4: no products of lower energy found
5 PCl3 + 3 Ta → 5 P + 3 TaCl5   -1022 ± 40 kJ/mol
GdN + Ac: no products of lower energy found
TiCl4 + SrCl2: no products of lower energy found
As2O5 + Dy2O3 → 2 DyAsO4   -377 ± 19 kJ/mol
MnSe + PtSe2: no products of lower energy found
IrF4 + AsF5: no products of lower energy found
Gd2Te3 + HgTe: no products of lower energy found
3 PaBr5 + 5 Lu → 3 Pa + 5 LuBr3   -1155 ± 40 kJ/mol

4 IrCl3 + 3 Ti -> 4 Ir + 3 TiCl4   -348 ± 9 kcal/mol
YbF3 + TcF4: no products of lower energy found
EuO + Ag2O -> Ag + AgEuO2   -53 ± 2 kcal/mol
H2O + Al2O3 -> 2 AlHO2   -7 ± 6 kcal/mol
3 Re2O7 + 14 Fe -> 6 Re + 7 Fe2O3   -466 ± 18 kcal/mol
PrI3 + AcI3: no products of lower energy found

Crystal structures (±0.03 eV/atom)

### Ir3N10Cl10
Space group P1 (No. 1), 23 atoms in the conventional cell
Cell: a = 6.048 Å, b = 6.349 Å, c = 14.255 Å, α = 102.66 °, β = 94.98 °, γ = 95.93 °
Ir ×1; neighbours 3 N at 1.70–1.86 Å, 1 Cl at 2.26 Å
Ir ×1; neighbours 3 N at 1.67–1.92 Å, 3 Cl at 2.29–3.03 Å
Ir ×1; neighbours 6 Cl at 2.25–2.43 Å
N ×1; neighbours 1 Cl at 1.66 Å, 1 Ir at 1.86 Å
N ×1; neighbours 1 Cl at 1.65 Å, 1 Ir at 1.92 Å
N ×1; neighbours 1 Ir at 1.71 Å
N ×1; neighbours 1 Ir at 1.70 Å
N ×1; neighbours 1 Cl at 1.64 Å, 1 Ir at 1.86 Å
N ×1; neighbours 1 Ir at 1.67 Å
N ×1; neighbours 1 N at 1.10 Å
N ×1; neighbours 1 N at 1.10 Å
N ×1; neighbours 1 N at 1.10 Å
N ×1; neighbours 1 N at 1.10 Å
Cl ×1; neighbours 1 Ir at 2.28 Å
Cl ×1; neighbours 2 Ir at 2.35–2.60 Å
Cl ×1; neighbours 1 Ir at 2.26 Å
Cl ×1; neighbours 1 Ir at 2.29 Å
Cl ×1; neighbours 1 Ir at 2.27 Å
Cl ×1; neighbours 1 Ir at 2.27 Å
Cl ×1; neighbours 1 N at 1.64 Å, 1 Ir at 2.43 Å
Cl ×1; neighbours 1 Ir at 2.25 Å
Cl ×1; neighbours 1 N at 1.66 Å
Cl ×1; neighbours 1 N at 1.65 Å, 1 Ir at 3.03 Å
Volume 527.8 Å³ per formula unit, formation energy 0.559 eV/atom

### Os5C16O16
Space group P-1 (No. 2), 74 atoms in the conventional cell
Cell: a = 8.779 Å, b = 10.748 Å, c = 13.639 Å, α = 100.24 °, β = 90.31 °, γ = 108.90 °
Os ×2; neighbours 3 C at 1.89–1.93 Å, 4 Os at 2.67–3.14 Å
Os ×2; neighbours 3 C at 1.91–1.93 Å, 4 Os at 2.67–2.94 Å
Os ×2; neighbours 3 C at 1.89–1.93 Å, 3 Os at 2.71–2.94 Å
Os ×2; neighbours 3 C at 1.88–1.91 Å, 3 Os at 2.71–3.14 Å
Os ×2; neighbours 4 C at 1.91–1.98 Å, 2 Os at 2.84–2.85 Å
C ×2; neighbours 1 O at 1.15 Å, 1 Os at 1.89 Å
C ×2; neighbours 1 O at 1.15 Å, 1 Os at 1.93 Å
C ×2; neighbours 1 O at 1.15 Å, 1 Os at 1.92 Å
C ×2; neighbours 1 O at 1.15 Å, 1 Os at 1.92 Å
C ×2; neighbours 1 O at 1.15 Å, 1 Os at 1.93 Å
C ×2; neighbours 1 O at 1.15 Å, 1 Os at 1.91 Å
C ×2; neighbours 1 O at 1.15 Å, 1 Os at 1.93 Å
C ×2; neighbours 1 O at 1.15 Å, 1 Os at 1.89 Å
C ×2; neighbours 1 O at 1.15 Å, 1 Os at 1.89 Å
C ×2; neighbours 1 O at 1.15 Å, 1 Os at 1.91 Å
C ×2; neighbours 1 O at 1.15 Å, 1 Os at 1.88 Å
C ×2; neighbours 1 O at 1.14 Å, 1 Os at 1.90 Å
C ×2; neighbours 1 O at 1.14 Å, 1 Os at 1.95 Å
C ×2; neighbours 1 O at 1.13 Å, 1 Os at 1.98 Å
C ×2; neighbours 1 O at 1.14 Å, 1 Os at 1.93 Å
C ×2; neighbours 1 O at 1.14 Å, 1 Os at 1.91 Å
O ×2; neighbours 1 C at 1.15 Å
O ×2; neighbours 1 C at 1.15 Å
O ×2; neighbours 1 C at 1.15 Å
O ×2; neighbours 1 C at 1.15 Å
O ×2; neighbours 1 C at 1.15 Å
O ×2; neighbours 1 C at 1.15 Å
O ×2; neighbours 1 C at 1.15 Å
O ×2; neighbours 1 C at 1.15 Å
O ×2; neighbours 1 C at 1.15 Å
O ×2; neighbours 1 C at 1.15 Å
O ×2; neighbours 1 C at 1.15 Å
O ×2; neighbours 1 C at 1.14 Å
O ×2; neighbours 1 C at 1.14 Å
O ×2; neighbours 1 C at 1.13 Å
O ×2; neighbours 1 C at 1.14 Å
O ×2; neighbours 1 C at 1.14 Å
Volume 597.7 Å³ per formula unit, formation energy -0.629 eV/atom

### LiTiP4O12
Space group C2/c (No. 15), 72 atoms in the conventional cell
Cell: a = 7.887 Å, b = 11.370 Å, c = 9.521 Å, β = 93.34 °
Li ×4; neighbours 4 O at 1.85–2.24 Å
Ti ×4; neighbours 6 O at 1.99–2.12 Å
P ×8; neighbours 4 O at 1.46–1.61 Å
P ×8; neighbours 4 O at 1.49–1.57 Å
O ×8; neighbours 1 P at 1.46 Å, 1 Li at 1.85 Å
O ×8; neighbours 1 P at 1.49 Å, 1 Ti at 2.02 Å
O ×8; neighbours 1 P at 1.50 Å, 1 Ti at 2.12 Å, 1 Li at 2.24 Å
O ×8; neighbours 1 P at 1.49 Å, 1 Ti at 1.99 Å
O ×8; neighbours 2 P at 1.57–1.60 Å
O ×8; neighbours 2 P at 1.57–1.61 Å
Volume 213.1 Å³ per formula unit, formation energy -2.587 eV/atom

Crystal structures (±0.7 kcal/mol per atom)

IrN4Cl4
Space group P1 (No. 1), 9 atoms in the conventional cell
Cell: a = 5.226 Å, b = 6.096 Å, c = 6.289 Å, α = 105.14 °, β = 101.11 °, γ = 106.21 °
Ir ×1 at 0.3164 0.7495 0.1244; neighbours 3 N at 1.71–2.11 Å, 2 Cl at 2.35 Å
N ×1 at 0.2880 0.4900 0.8152; neighbours 1 Cl at 1.50 Å, 1 Ir at 2.11 Å
N ×1 at 0.7324 0.2027 0.6664; neighbours 2 Cl at 1.65 Å
N ×1 at 0.6419 0.9537 0.1831; neighbours 1 Ir at 1.71 Å
N ×1 at 0.1393 0.8393 0.3184; neighbours 1 Ir at 1.74 Å
Cl ×1 at 0.4695 0.5170 0.3328; neighbours 1 Ir at 2.36 Å
Cl ×1 at 0.0753 0.8907 0.8665; neighbours 1 Ir at 2.35 Å
Cl ×1 at 0.7516 0.3160 0.9424; neighbours 1 N at 1.66 Å
Cl ×1 at 0.0385 0.3124 0.6240; neighbours 2 N at 1.50–1.65 Å
Volume 177.9 Å³ per formula unit, formation energy 258 kcal/mol

IrN7ClO6
Space group P1 (No. 1), 15 atoms in the conventional cell
Cell: a = 6.613 Å, b = 6.998 Å, c = 7.061 Å, α = 93.15 °, β = 109.82 °, γ = 115.06 °
Ir ×1 at 0.0872 0.2012 0.7665; neighbours 3 N at 1.75 Å
N ×1 at 0.0779 0.3584 0.5826; neighbours 1 Ir at 1.75 Å
N ×1 at 0.8385 0.9421 0.6975; neighbours 1 Ir at 1.75 Å
N ×1 at 0.0391 0.4026 0.0135; neighbours 1 O at 1.12 Å
N ×1 at 0.2220 0.8769 0.4854; neighbours 1 O at 1.12 Å, 1 Cl at 2.06 Å
N ×1 at 0.3730 0.2336 0.9266; neighbours 1 Ir at 1.75 Å
N ×1 at 0.5237 0.4023 0.4855; neighbours 2 O at 1.19 Å
N ×1 at 0.4543 0.8629 0.1080; neighbours 2 O at 1.19 Å
Cl ×1 at 0.9818 0.8541 0.1980; neighbours 1 N at 2.06 Å
O ×1 at 0.9057 0.3065 0.0801; neighbours 1 N at 1.12 Å
O ×1 at 0.2969 0.7606 0.4829; neighbours 1 N at 1.12 Å
O ×1 at 0.6874 0.4437 0.6479; neighbours 1 N at 1.19 Å
O ×1 at 0.4968 0.4967 0.3506; neighbours 1 N at 1.20 Å
O ×1 at 0.4446 0.8284 0.9367; neighbours 1 N at 1.20 Å
O ×1 at 0.5710 0.0187 0.2492; neighbours 1 N at 1.19 Å
Volume 270.8 Å³ per formula unit, formation energy 258 kcal/mol

IrWN5ClO4
Space group P1 (No. 1), 48 atoms in the conventional cell
Cell: a = 6.727 Å, b = 7.443 Å, c = 15.455 Å, α = 89.70 °, β = 86.23 °, γ = 89.99 °
Ir ×1 at 0.7445 0.6879 0.6081; neighbours 3 N at 1.75–1.97 Å, 1 Cl at 2.58 Å
Ir ×1 at 0.7243 0.7988 0.0994; neighbours 3 N at 1.75–1.98 Å, 1 Cl at 2.29 Å
Ir ×1 at 0.2747 0.2974 0.4009; neighbours 3 N at 1.75–1.98 Å, 1 Cl at 2.29 Å
Ir ×1 at 0.2562 0.1916 0.8922; neighbours 3 N at 1.75–1.97 Å, 1 Cl at 2.59 Å
W ×1 at 0.7483 0.2195 0.4902; neighbours 2 O at 1.70–1.72 Å, 2 N at 2.06–2.14 Å, 1 Cl at 2.49 Å
W ×1 at 0.7389 0.3406 0.9227; neighbours 3 O at 1.72–2.22 Å, 2 N at 1.95–1.99 Å
W ×1 at 0.2618 0.8371 0.5776; neighbours 3 O at 1.72–2.23 Å, 2 N at 1.94–1.99 Å
W ×1 at 0.2504 0.7232 0.0102; neighbours 2 O at 1.70–1.72 Å, 2 N at 2.06–2.14 Å, 1 Cl at 2.49 Å
N ×1 at 0.0009 0.7433 0.6160; neighbours 1 Ir at 1.79 Å, 1 W at 1.94 Å
N ×1 at 0.5291 0.8220 0.0305; neighbours 1 Ir at 1.75 Å, 1 W at 2.06 Å
N ×1 at 0.4699 0.3196 0.4699; neighbours 1 Ir at 1.75 Å, 1 W at 2.06 Å
N ×1 at 0.9999 0.2475 0.8842; neighbours 1 Ir at 1.79 Å, 1 W at 1.95 Å
N ×1 at 0.0261 0.1817 0.4169; neighbours 1 O at 1.43 Å, 1 Ir at 1.88 Å, 1 W at 2.14 Å
N ×1 at 0.5008 0.1827 0.9237; neighbours 1 Ir at 1.75 Å, 1 W at 1.99 Å
N ×1 at 0.4997 0.6790 0.5768; neighbours 1 Ir at 1.75 Å, 1 W at 1.99 Å
N ×1 at 0.9729 0.6836 0.0836; neighbours 1 O at 1.43 Å, 1 Ir at 1.88 Å, 1 W at 2.14 Å
N ×1 at 0.2088 0.3689 0.6974; neighbours 1 O at 1.12 Å
N ×1 at 0.4157 0.1986 0.1608; neighbours 1 O at 1.08 Å
N ×1 at 0.5837 0.6968 0.3397; neighbours 1 O at 1.08 Å
N ×1 at 0.7935 0.8733 0.8001; neighbours 1 O at 1.12 Å
N ×1 at 0.8528 0.5190 0.2025; neighbours 1 N at 1.23 Å, 1 O at 1.36 Å
N ×1 at 0.4730 0.8038 0.7554; neighbours 1 N at 1.26 Å, 1 O at 1.28 Å
N ×1 at 0.5285 0.3066 0.7443; neighbours 1 N at 1.26 Å, 1 O at 1.28 Å
N ×1 at 0.1468 0.0193 0.2981; neighbours 1 N at 1.23 Å, 1 O at 1.36 Å
N ×1 at 0.6463 0.7841 0.7211; neighbours 1 N at 1.26 Å, 1 Ir at 1.97 Å
N ×1 at 0.7231 0.6361 0.2009; neighbours 1 N at 1.23 Å, 1 Ir at 1.98 Å
N ×1 at 0.2764 0.1364 0.2997; neighbours 1 N at 1.23 Å, 1 Ir at 1.98 Å
N ×1 at 0.3550 0.2861 0.7784; neighbours 1 N at 1.26 Å, 1 Ir at 1.97 Å
Cl ×1 at 0.8490 0.5380 0.4616; neighbours 1 W at 2.49 Å, 1 Ir at 2.58 Å
Cl ×1 at 0.7416 0.0345 0.1938; neighbours 1 Ir at 2.29 Å
Cl ×1 at 0.2574 0.5347 0.3064; neighbours 1 Ir at 2.29 Å
Cl ×1 at 0.1512 0.0413 0.0395; neighbours 1 W at 2.49 Å, 1 Ir at 2.59 Å
O ×1 at 0.7908 0.2072 0.5970; neighbours 1 W at 1.70 Å
O ×1 at 0.7508 0.3377 0.0346; neighbours 1 W at 1.74 Å
O ×1 at 0.2502 0.8364 0.4657; neighbours 1 W at 1.74 Å
O ×1 at 0.2067 0.7152 0.9034; neighbours 1 W at 1.70 Å
O ×1 at 0.0466 0.3775 0.7196; neighbours 1 N at 1.12 Å
O ×1 at 0.4499 0.3404 0.1570; neighbours 1 N at 1.08 Å
O ×1 at 0.5499 0.8385 0.3431; neighbours 1 N at 1.08 Å
O ×1 at 0.9540 0.8879 0.7760; neighbours 1 N at 1.12 Å
O ×1 at 0.9959 0.5271 0.1364; neighbours 2 N at 1.36–1.43 Å
O ×1 at 0.3201 0.7654 0.7136; neighbours 1 N at 1.28 Å, 1 W at 2.23 Å
O ×1 at 0.6812 0.2709 0.7869; neighbours 1 N at 1.28 Å, 1 W at 2.22 Å
O ×1 at 0.0036 0.0261 0.3640; neighbours 2 N at 1.36–1.43 Å
O ×1 at 0.6803 0.0056 0.4632; neighbours 1 W at 1.72 Å
O ×1 at 0.7064 0.5634 0.8970; neighbours 1 W at 1.72 Å
O ×1 at 0.2941 0.0594 0.6033; neighbours 1 W at 1.72 Å
O ×1 at 0.3184 0.5082 0.0363; neighbours 1 W at 1.72 Å
Volume 193.0 Å³ per formula unit, formation energy 28 kcal/mol

Ir2PtN10Cl10
Space group P-1 (No. 2), 23 atoms in the conventional cell
Cell: a = 6.030 Å, b = 8.462 Å, c = 10.177 Å, α = 98.27 °, β = 102.82 °, γ = 104.00 °
Ir ×2 at 0.3187 0.8419 0.1801; neighbours 5 N at 1.66–2.45 Å, 2 Cl at 2.29–2.74 Å
Pt ×1 at 0.0000 0.5000 0.5000; neighbours 6 Cl at 2.31 Å
N ×2 at 0.2507 0.9426 0.0008; neighbours 1 Cl at 1.56 Å, 1 Ir at 2.12 Å
N ×2 at 0.9683 0.6629 0.0028; neighbours 1 Cl at 1.51 Å, 1 Ir at 2.45 Å
N ×2 at 0.5343 0.0072 0.2761; neighbours 1 Ir at 1.66 Å
N ×2 at 0.2646 0.6601 0.2864; neighbours 1 Cl at 1.66 Å, 1 Ir at 2.01 Å
N ×2 at 0.0332 0.8887 0.2196; neighbours 1 Ir at 1.97 Å
Cl ×2 at 0.7378 0.4241 0.2825; neighbours 1 Pt at 2.32 Å
Cl ×2 at 0.2033 0.3173 0.4311; neighbours 1 Pt at 2.32 Å
Cl ×2 at 0.7664 0.2755 0.5581; neighbours 1 N at 1.66 Å, 1 Pt at 2.31 Å
Cl ×2 at 0.9706 0.2056 0.0799; neighbours 2 N at 1.51–1.56 Å, 1 Ir at 2.74 Å
Cl ×2 at 0.4913 0.6754 0.0645; neighbours 1 Ir at 2.29 Å
Volume 480.5 Å³ per formula unit, formation energy 696 kcal/mol

Polymorphs of CoIr (±1.3 kJ/mol)

1) P-6m2, 25.4 Å³ per formula unit, relative energy 0.0 kJ/mol; a = 2.654 Å, c = 4.165 Å
   Co (0.333, 0.667, 0.000): 6 Ir at 2.59 Å, 6 Co at 2.65 Å
   Ir (0.000, 0.000, 0.500): 6 Co at 2.59 Å, 6 Ir at 2.65 Å

2) R-3m, 25.4 Å³ per formula unit, relative energy 2.9 kJ/mol; a = 2.643 Å, c = 12.576 Å
   Co (0.000, 0.000, 0.000): 6 Ir at 2.59 Å, 6 Co at 2.64 Å
   Ir (0.667, 0.333, 0.833): 6 Co at 2.59 Å, 6 Ir at 2.64 Å